Relaxed crystal structure (computed, ±1.2 kcal/mol per atom)

### CaB2H2
Space group P-3m1 (No. 164), 5 atoms in the conventional cell
Cell: a = 3.461 Å, c = 3.957 Å
Ca ×1 at 0.0000 0.0000 0.0000; neighbours 6 H at 2.08 Å, 12 B at 2.71–2.92 Å
B ×2 at 0.6667 0.3333 0.5392; neighbours 1 H at 1.23 Å, 6 Ca at 2.71–2.92 Å
H ×2 at 0.6667 0.3333 0.8501; neighbours 1 B at 1.23 Å, 3 Ca at 2.08 Å
Volume 41.1 Å³ per formula unit, formation energy -28 kcal/mol